## Crystal structure (calculated, ±0.03 eV per atom)

### Na2AgSbCl6
Space group Fm-3m (No. 225), 40 atoms in the conventional cell
Cell: a = 10.478 Å
Na ×8 at 0.7500 0.2500 0.2500
Ag ×4 at 0.5000 0.0000 0.0000; neighbours 6 Cl at 2.63 Å
Sb ×4 at 0.0000 0.5000 0.5000; neighbours 6 Cl at 2.60 Å
Cl ×24 at 0.2486 0.0000 0.0000; neighbours 1 Sb at 2.60 Å, 1 Ag at 2.63 Å
Volume 287.6 Å³ per formula unit, formation energy -11.85 eV per formula unit